## Crystal structures (computed, from a machine-learned potential, ±0.05 eV/atom)

### Li2MnF6
Space group P-3m1 (No. 164), 9 atoms in the conventional cell
Cell: a = 5.625 Å, c = 4.973 Å
Li ×2 at 0.3333 0.6667 0.7287; neighbours 3 F at 1.78 Å
Mn ×1 at 0.0000 0.0000 0.5000; neighbours 6 F at 1.80 Å
F ×6 at 0.1508 0.8492 0.7080; neighbours 1 Li at 1.78 Å, 1 Mn at 1.80 Å
Volume 136.3 Å³ per formula unit, formation energy -2.706 eV/atom

---

### MgZn2Co2P2O10
Space group P1 (No. 1), 17 atoms in the conventional cell
Cell: a = 5.419 Å, b = 5.654 Å, c = 6.864 Å, α = 106.67 °, β = 106.86 °, γ = 91.57 °
Mg ×1 at 0.5073 0.4603 0.7407; neighbours 5 O at 1.95–2.23 Å
Zn ×1 at 0.1764 0.0564 0.7412; neighbours 4 O at 1.95–2.05 Å
Zn ×1 at 0.7784 0.8372 0.2554; neighbours 5 O at 1.85–2.33 Å
Co ×1 at 0.9291 0.4340 0.4770; neighbours 5 O at 1.86–2.37 Å
Co ×1 at 0.1124 0.5213 0.0453; neighbours 5 O at 1.89–2.44 Å
P ×1 at 0.6773 0.9181 0.7645; neighbours 4 O at 1.51–1.56 Å
P ×1 at 0.3198 0.1075 0.2646; neighbours 4 O at 1.52–1.55 Å
O ×1 at 0.7745 0.7705 0.9267; neighbours 1 P at 1.56 Å, 1 Mg at 2.08 Å, 1 Zn at 2.17 Å, 1 Co at 2.44 Å
O ×1 at 0.8395 0.8477 0.6083; neighbours 1 P at 1.55 Å, 2 Zn at 1.96–2.33 Å, 1 Co at 2.37 Å
O ×1 at 0.2590 0.1933 0.0664; neighbours 1 P at 1.52 Å, 1 Zn at 2.05 Å, 1 Co at 2.06 Å
O ×1 at 0.0858 0.1013 0.3487; neighbours 1 P at 1.54 Å, 1 Zn at 2.03 Å, 1 Co at 2.15 Å
O ×1 at 0.5457 0.2867 0.4471; neighbours 1 P at 1.55 Å, 1 Mg at 2.05 Å, 1 Co at 2.15 Å
O ×1 at 0.4029 0.8434 0.2025; neighbours 1 P at 1.55 Å, 1 Zn at 1.96 Å, 1 Co at 2.17 Å
O ×1 at 0.3935 0.8006 0.6511; neighbours 1 P at 1.54 Å, 1 Zn at 1.96 Å, 1 Mg at 2.23 Å
O ×1 at 0.6887 0.1966 0.8542; neighbours 1 P at 1.51 Å, 1 Mg at 2.02 Å
O ×1 at 0.9386 0.5514 0.2518; neighbours 1 Zn at 1.85 Å, 2 Co at 1.86–1.89 Å
O ×1 at 0.1559 0.4043 0.7540; neighbours 1 Zn at 1.95 Å, 1 Mg at 1.95 Å, 2 Co at 2.00 Å
Volume 191.4 Å³ per formula unit, formation energy -2.133 eV/atom

---

### Na7Y2Zr2Si3P3O24
Space group P1 (No. 1), 123 atoms in the conventional cell
Cell: a = 9.145 Å, b = 9.156 Å, c = 22.094 Å, α = 89.45 °, β = 89.80 °, γ = 60.14 °
Na: neighbours 6 to 8 O at 2.31–3.05 Å
Y: neighbours 6 to 7 O at 2.13–2.82 Å
Zr: neighbours 6 O at 1.98–2.24 Å
Si: neighbours 4 O at 1.60–1.66 Å
P: neighbours 4 O at 1.52–1.56 Å
O: neighbours 0 to 1 P at 1.52–1.56 Å, 0 to 1 Zr at 1.98–2.24 Å, 0 to 3 Na at 2.31–3.05 Å, 0 to 1 Si at 1.60–1.66 Å, 0 to 1 Y at 2.13–2.82 Å
Volume 534.7 Å³ per formula unit, formation energy -3.044 eV/atom

---

### Ho3In
Space group Pm-3m (No. 221), 4 atoms in the conventional cell
Cell: a = 4.759 Å
Ho ×3 at 0.5000 0.0000 0.0000; neighbours 4 In at 3.36 Å, 14 Ho at 3.36–4.76 Å
In ×1 at 0.5000 0.5000 0.5000; neighbours 12 Ho at 3.36 Å
Volume 107.8 Å³ per formula unit, formation energy -0.353 eV/atom
Same arrangement of atoms: Tb3Au, Dy3Ga, La3Zr, Zr3Al

---

### Gd2B2GeO8
Space group Pbcn (No. 60), 52 atoms in the conventional cell
Cell: a = 13.482 Å, b = 4.398 Å, c = 9.266 Å
Gd ×8 at 0.1402 0.9612 0.0252; neighbours 10 O at 2.28–3.21 Å
Ge ×4 at 0.0000 0.4276 0.2500; neighbours 4 O at 1.72–1.77 Å
B ×8 at 0.7002 0.0307 0.2039; neighbours 4 O at 1.44–1.50 Å
O ×8 at 0.6922 0.0368 0.0492; neighbours 1 B at 1.44 Å, 3 Gd at 2.36–2.42 Å
O ×8 at 0.6066 0.1594 0.2671; neighbours 1 B at 1.50 Å, 1 Ge at 1.77 Å, 2 Gd at 2.38–3.21 Å
O ×8 at 0.7155 0.7168 0.2595; neighbours 2 B at 1.49 Å, 3 Gd at 2.50–2.99 Å
O ×8 at 0.9958 0.2053 0.0975; neighbours 1 Ge at 1.72 Å, 2 Gd at 2.28–2.32 Å
Volume 137.3 Å³ per formula unit, formation energy -3.117 eV/atom

---

### Ta22W4O67
Space group P1 (No. 1), 93 atoms in the conventional cell
Cell: a = 6.103 Å, b = 7.708 Å, c = 23.921 Å, α = 90.08 °, β = 97.29 °, γ = 90.10 °
Ta: neighbours 5 to 7 O at 1.81–2.79 Å
W: neighbours 6 O at 1.73–2.13 Å
O: neighbours 0 to 3 Ta at 1.81–2.79 Å, 0 to 2 W at 1.73–2.13 Å
Volume 1116.2 Å³ per formula unit, formation energy -2.895 eV/atom

---

### Na2Nb8Si9S3O48
Space group P1 (No. 1), 210 atoms in the conventional cell
Cell: a = 8.741 Å, b = 15.213 Å, c = 22.289 Å, α = 90.39 °, β = 90.04 °, γ = 90.06 °
Na: neighbours 6 O at 2.34–2.79 Å
Nb: neighbours 6 O at 1.83–2.30 Å
Si: neighbours 4 O at 1.58–1.67 Å
S: neighbours 4 O at 1.44–1.51 Å
O: neighbours 0 to 1 Si at 1.58–1.67 Å, 1 Nb at 1.83–2.30 Å, 0 to 1 S at 1.44–1.51 Å, 0 to 1 Na at 2.34–2.79 Å
Volume 988.0 Å³ per formula unit, formation energy -2.684 eV/atom

---

### TlS
Space group P4_12_12 (No. 92), 64 atoms in the conventional cell
Cell: a = 7.769 Å, c = 29.147 Å
Tl ×8 at 0.4126 0.6320 0.8157; neighbours 7 S at 3.13–3.38 Å
Tl ×8 at 0.8786 0.8691 0.2024; neighbours 4 S at 2.51–2.57 Å
Tl ×8 at 0.9070 0.3782 0.9374; neighbours 7 S at 3.18–3.43 Å
Tl ×8 at 0.6286 0.1268 0.6960; neighbours 4 S at 2.49–2.55 Å
S ×4 at 0.8849 0.8849 0.5000; neighbours 6 Tl at 2.55–3.18 Å
S ×8 at 0.6898 0.1324 0.3983; neighbours 5 Tl at 2.51–3.27 Å
S ×8 at 0.6182 0.8544 0.7406; neighbours 6 Tl at 2.49–3.38 Å
S ×4 at 0.8626 0.1374 0.2500; neighbours 6 Tl at 2.51–3.43 Å
S ×8 at 0.6170 0.6878 0.6041; neighbours 5 Tl at 2.50–3.37 Å
Volume 55.0 Å³ per formula unit, formation energy -0.257 eV/atom